# Crystal structures (calculated, from a machine-learned potential, ±0.05 eV per atom)

### BaPrMn2O6
Space group P4/mmm (No. 123), 10 atoms in the conventional cell
Cell: a = 3.871 Å, c = 7.729 Å
Ba ×1 at 0.0000 0.0000 0.5000
Pr ×1 at 0.0000 0.0000 0.0000
Mn ×2 at 0.5000 0.5000 0.7533
O ×1 at 0.5000 0.5000 0.0000
O ×4 at 0.0000 0.5000 0.7727
O ×1 at 0.5000 0.5000 0.5000
Volume 115.8 Å³ per formula unit, formation energy -27.66 eV per formula unit
Same arrangement of atoms: KNaBi2O6, BaEuZr2O6, KNaMg2F6, BaSrFe2O6

### Na10Zn2Sn6Si7S5O48
Space group P1 (No. 1), 234 atoms in the conventional cell
Cell: a = 8.819 Å, b = 15.300 Å, c = 22.109 Å, α = 89.72 °, β = 89.79 °, γ = 89.90 °
Na: neighbours 5 to 8 O at 2.22–3.05 Å
Zn: neighbours 5 to 6 O at 1.88–2.34 Å
Si: neighbours 4 O at 1.58–1.65 Å
Sn: neighbours 6 O at 1.91–2.59 Å
S: neighbours 4 O at 1.43–1.51 Å
O: neighbours 0 to 1 S at 1.43–1.51 Å, 0 to 1 Sn at 1.91–2.59 Å, 0 to 3 Na at 2.22–3.05 Å, 0 to 1 Si at 1.58–1.65 Å, 0 to 1 Zn at 1.88–2.34 Å
Volume 994.4 Å³ per formula unit, formation energy -172.49 eV per formula unit

### SmEuTiNbO6
Space group F-43m (No. 216), 40 atoms in the conventional cell
Cell: a = 7.907 Å
Sm ×4 at 0.5000 0.5000 0.5000
Eu ×4 at 0.5000 0.5000 0.0000
Ti ×4 at 0.7500 0.2500 0.2500
Nb ×4 at 0.7500 0.7500 0.2500
O ×24 at 0.4985 0.7500 0.2500
Volume 123.6 Å³ per formula unit, formation energy -32.76 eV per formula unit
Same arrangement of atoms: SrCaZrNbO6, BaCaYSbO6, KPrHfWO6, NaCaLaWO6

### LiEuPS4
Space group I4_1/acd (No. 142), 112 atoms in the conventional cell, origin choice 2
Cell: a = 11.408 Å, c = 19.800 Å
Eu ×8 at 0.5000 0.7500 0.1250
Eu ×8 at 0.0000 0.7500 0.1250
Li ×16 at 0.7500 0.5336 0.0000
P ×16 at 0.7500 0.2847 0.0000
S ×32 at 0.5671 0.4976 0.1653
S ×32 at 0.1014 0.1153 0.0022
Volume 161.1 Å³ per formula unit, formation energy -9.30 eV per formula unit

### CaY2O4
Space group Fd-3m (No. 227), 56 atoms in the conventional cell, origin choice 2
Cell: a = 9.575 Å
Ca ×8 at 0.1250 0.6250 0.1250
Y ×16 at 0.5000 0.0000 0.5000
O ×32 at 0.4868 0.9868 0.2632
Volume 109.7 Å³ per formula unit, formation energy -26.12 eV per formula unit
Same arrangement of atoms: CdGd2O4, Mn2ZnTe4, LiTi2S4, EuY2O4

### MgPt2Zn
Space group Cm (No. 8), 8 atoms in the conventional cell
Cell: a = 9.611 Å, b = 2.876 Å, c = 4.511 Å, β = 108.09 °
Mg ×2 at 0.9937 0.0000 0.9320
Zn ×2 at 0.7595 0.0000 0.3220
Pt ×2 at 0.9992 0.5000 0.4274
Pt ×2 at 0.7485 0.5000 0.8187
Volume 59.3 Å³ per formula unit, formation energy -2.42 eV per formula unit

### Be2H9AsO9
Space group P2_1/c (No. 14), 84 atoms in the conventional cell
Cell: a = 8.482 Å, b = 12.709 Å, c = 7.171 Å, β = 98.53 °
Be ×4 at 0.8619 0.6239 0.6201
Be ×4 at 0.6079 0.6274 0.8488
As ×4 at 0.7405 0.6740 0.2350
H ×4 at 0.0875 0.5147 0.6766
H ×4 at 0.0916 0.6093 0.8293
H ×4 at 0.3890 0.5213 0.8347
H ×4 at 0.3802 0.5954 0.6505
H ×4 at 0.4270 0.6832 0.3825
H ×4 at 0.2618 0.7035 0.4455
H ×4 at 0.2171 0.6600 0.1416
H ×4 at 0.0524 0.7088 0.0744
H ×4 at 0.7023 0.5016 0.6851
O ×4 at 0.6043 0.7539 0.8247
O ×4 at 0.8362 0.5929 0.3985
O ×4 at 0.6492 0.5930 0.0686
O ×4 at 0.8741 0.7493 0.6513
O ×4 at 0.7231 0.5742 0.7195
O ×4 at 0.0421 0.5830 0.7061
O ×4 at 0.4213 0.5890 0.7845
O ×4 at 0.3295 0.6476 0.4064
O ×4 at 0.1507 0.6864 0.0296
Volume 191.1 Å³ per formula unit, formation energy -33.33 eV per formula unit

### ScIr3B2
Space group P-62m (No. 189), 6 atoms in the conventional cell
Cell: a = 5.431 Å, c = 2.980 Å
Sc ×1 at 0.0000 0.0000 0.5000
B ×2 at 0.6667 0.3333 0.5000
Ir ×3 at 0.5362 0.0000 0.0000
Volume 76.1 Å³ per formula unit, formation energy -3.45 eV per formula unit